Relaxed crystal structures (computed, from a machine-learned potential, ±5 kJ/mol per atom)

Mg6CrVO8
Space group P4/mmm (No. 123), 16 atoms in the conventional cell
Cell: a = 4.195 Å, c = 8.639 Å
Mg ×1 at 0.5000 0.5000 0.0000; neighbours 6 O at 2.10–2.16 Å
Mg ×1 at 0.5000 0.5000 0.5000; neighbours 6 O at 2.10–2.16 Å
Mg ×4 at 0.5000 0.0000 0.7529; neighbours 6 O at 2.10–2.18 Å
V ×1 at 0.0000 0.0000 0.0000; neighbours 6 O at 2.10 Å
Cr ×1 at 0.0000 0.0000 0.5000; neighbours 6 O at 2.10–2.22 Å
O ×2 at 0.0000 0.0000 0.7572; neighbours 1 V at 2.10 Å, 4 Mg at 2.10 Å, 1 Cr at 2.22 Å
O ×2 at 0.5000 0.5000 0.7495; neighbours 6 Mg at 2.10–2.16 Å
O ×2 at 0.5000 0.0000 0.0000; neighbours 4 Mg at 2.10–2.13 Å, 2 V at 2.10 Å
O ×2 at 0.5000 0.0000 0.5000; neighbours 4 Mg at 2.10–2.18 Å, 2 Cr at 2.10 Å
Volume 152.0 Å³ per formula unit, formation energy -4296 kJ/mol
Same arrangement of atoms: CaMg6CoO8, Mg6ZnCuO8, Mg6ZnMnO8, CaMg6BiO8

---

MnFeTe
Space group F-43m (No. 216), 12 atoms in the conventional cell
Cell: a = 5.871 Å
Mn ×4 at 0.0000 0.0000 0.0000; neighbours 4 Fe at 2.54 Å, 6 Te at 2.94 Å
Fe ×4 at 0.7500 0.7500 0.7500; neighbours 4 Te at 2.54 Å, 4 Mn at 2.54 Å
Te ×4 at 0.5000 0.5000 0.5000; neighbours 4 Fe at 2.54 Å, 6 Mn at 2.94 Å
Volume 50.6 Å³ per formula unit, formation energy -14 kJ/mol
Same arrangement of atoms: RhHgP, VPtSi, CrNiSb, ScCoTe

---

ZnCoSi2O6
Space group Pbca (No. 61), 80 atoms in the conventional cell
Cell: a = 5.174 Å, b = 18.208 Å, c = 8.892 Å
Zn ×8 at 0.6311 0.1241 0.1533; neighbours 6 O at 2.03–2.19 Å
Co ×8 at 0.3583 0.6226 0.9861; neighbours 6 O at 1.98–2.45 Å
Si ×8 at 0.5515 0.7286 0.6592; neighbours 4 O at 1.60–1.65 Å
Si ×8 at 0.7024 0.0274 0.8355; neighbours 4 O at 1.59–1.67 Å
O ×8 at 0.9464 0.1906 0.4975; neighbours 1 Si at 1.60 Å, 1 Co at 2.01 Å, 1 Zn at 2.04 Å
O ×8 at 0.3112 0.4322 0.0186; neighbours 1 Si at 1.59 Å, 1 Co at 1.98 Å, 1 Zn at 2.06 Å
O ×8 at 0.7029 0.5614 0.3399; neighbours 1 Si at 1.62 Å, 1 Co at 2.07 Å, 2 Zn at 2.07–2.19 Å
O ×8 at 0.8979 0.4471 0.1957; neighbours 2 Si at 1.67 Å, 1 Co at 2.45 Å
O ×8 at 0.9635 0.3170 0.6603; neighbours 1 Si at 1.61 Å, 2 Zn at 2.03–2.16 Å, 1 Co at 2.11 Å
O ×8 at 0.1730 0.1971 0.7717; neighbours 2 Si at 1.64–1.65 Å, 1 Co at 2.35 Å
Volume 104.7 Å³ per formula unit, formation energy -2441 kJ/mol

---

Tl3VSe2S2
Space group Fmm2 (No. 42), 32 atoms in the conventional cell
Cell: a = 10.438 Å, b = 10.898 Å, c = 7.575 Å
Tl ×8 at 0.2500 0.7500 0.5311; neighbours 2 S at 3.02 Å, 4 Se at 3.16–3.51 Å
Tl ×4 at 0.5000 0.5000 0.4829; neighbours 2 S at 3.01 Å, 4 Se at 3.19–3.75 Å
V ×4 at 0.5000 0.5000 0.9927; neighbours 2 S at 2.15 Å, 2 Se at 2.30 Å
Se ×8 at 0.5000 0.8256 0.3219; neighbours 1 V at 2.30 Å, 6 Tl at 3.16–3.75 Å
S ×8 at 0.1671 0.5000 0.6591; neighbours 1 V at 2.15 Å, 3 Tl at 3.01 Å
Volume 215.4 Å³ per formula unit, formation energy -435 kJ/mol

---

CoPO4
Space group P31c (No. 159), 36 atoms in the conventional cell
Cell: a = 7.285 Å, c = 9.124 Å
Co ×6 at 0.6249 0.5551 0.4615; neighbours 5 O at 1.78–2.19 Å
P ×2 at 0.3333 0.6667 0.6600; neighbours 4 O at 1.51–1.61 Å
P ×2 at 0.6667 0.3333 0.7764; neighbours 4 O at 1.52–1.60 Å
P ×2 at 0.0000 0.0000 0.0251; neighbours 4 O at 1.46–1.57 Å
O ×6 at 0.1105 0.8823 0.9557; neighbours 1 P at 1.57 Å, 1 Co at 1.78 Å
O ×6 at 0.8933 0.4762 0.8267; neighbours 1 P at 1.52 Å, 1 Co at 1.87 Å
O ×2 at 0.6667 0.3333 0.6005; neighbours 1 P at 1.60 Å, 3 Co at 2.19 Å
O ×6 at 0.1343 0.4678 0.6133; neighbours 1 P at 1.51 Å, 1 Co at 1.89 Å
O ×2 at 0.3333 0.6667 0.8362; neighbours 1 P at 1.61 Å, 3 Co at 2.12 Å
O ×2 at 0.0000 0.0000 0.6853; neighbours 1 P at 1.46 Å
Volume 69.9 Å³ per formula unit, formation energy -1035 kJ/mol
Same arrangement of atoms: FePO4, CrPO4

---

CsZnBP2O8
Space group P-1 (No. 2), 26 atoms in the conventional cell
Cell: a = 7.455 Å, b = 7.805 Å, c = 7.961 Å, α = 117.97 °, β = 102.53 °, γ = 104.14 °
Cs ×2 at 0.2700 0.6552 0.4146; neighbours 15 O at 3.09–4.00 Å
Zn ×2 at 0.2000 0.2934 0.7423; neighbours 4 O at 1.92–1.95 Å
B ×2 at 0.7026 0.9320 0.9347; neighbours 4 O at 1.46–1.48 Å
P ×2 at 0.5571 0.2274 0.9310; neighbours 4 O at 1.51–1.56 Å
P ×2 at 0.9614 0.8973 0.7267; neighbours 4 O at 1.51–1.56 Å
O ×2 at 0.3984 0.9738 0.1534; neighbours 1 B at 1.46 Å, 1 P at 1.55 Å, 2 Cs at 3.13–4.00 Å
O ×2 at 0.0998 0.2863 0.4919; neighbours 1 P at 1.51 Å, 1 Zn at 1.94 Å, 2 Cs at 3.09–3.24 Å
O ×2 at 0.4533 0.2426 0.0847; neighbours 1 B at 1.48 Å, 1 P at 1.56 Å, 2 Cs at 3.66–3.86 Å
O ×2 at 0.7476 0.4239 0.0423; neighbours 1 P at 1.51 Å, 1 Zn at 1.92 Å, 2 Cs at 3.36–3.71 Å
O ×2 at 0.5853 0.8029 0.2586; neighbours 1 P at 1.52 Å, 1 Zn at 1.93 Å, 2 Cs at 3.11–3.47 Å
O ×2 at 0.9814 0.1052 0.7511; neighbours 1 P at 1.51 Å, 1 Zn at 1.95 Å, 1 Cs at 3.42 Å
O ×2 at 0.1963 0.1720 0.1934; neighbours 1 B at 1.46 Å, 1 P at 1.55 Å, 2 Cs at 3.16–3.93 Å
O ×2 at 0.1625 0.9090 0.8508; neighbours 1 B at 1.46 Å, 1 P at 1.56 Å, 2 Cs at 3.49–3.95 Å
Volume 182.9 Å³ per formula unit, formation energy -3220 kJ/mol

---

Mg9Si5
Space group P1 (No. 1), 28 atoms in the conventional cell
Cell: a = 7.196 Å, b = 7.213 Å, c = 12.015 Å, α = 89.14 °, β = 88.82 °, γ = 60.44 °
Mg ×1 at 0.3372 0.1547 0.6765; neighbours 3 Si at 2.71–3.00 Å, 8 Mg at 2.92–3.46 Å
Mg ×1 at 0.7715 0.8355 0.5199; neighbours 4 Si at 2.69–2.77 Å, 8 Mg at 3.00–3.38 Å
Mg ×1 at 0.1555 0.6966 0.6717; neighbours 4 Si at 2.72–2.88 Å, 7 Mg at 3.06–3.51 Å
Mg ×1 at 0.0326 0.0906 0.5140; neighbours 4 Si at 2.72–2.81 Å, 8 Mg at 2.99–3.35 Å
Mg ×1 at 0.4623 0.7754 0.8141; neighbours 1 Si at 2.76 Å, 8 Mg at 2.92–3.09 Å
Mg ×1 at 0.5103 0.3400 0.5112; neighbours 4 Si at 2.70–2.79 Å, 8 Mg at 2.96–3.35 Å
Mg ×1 at 0.8426 0.7636 0.1779; neighbours 5 Si at 2.81–2.94 Å, 6 Mg at 3.18–3.26 Å
Mg ×1 at 0.4433 0.0163 0.0160; neighbours 4 Si at 2.67–2.83 Å, 8 Mg at 2.97–3.42 Å
Mg ×1 at 0.0447 0.1374 0.1787; neighbours 5 Si at 2.81–2.93 Å, 6 Mg at 3.19–3.28 Å
Mg ×1 at 0.7188 0.5005 0.0104; neighbours 4 Si at 2.68–3.13 Å, 8 Mg at 3.05–3.28 Å
Mg ×1 at 0.4687 0.3480 0.1788; neighbours 5 Si at 2.80–2.92 Å, 6 Mg at 3.19–3.28 Å
Mg ×1 at 0.1953 0.7471 0.0082; neighbours 3 Si at 2.68–2.80 Å, 8 Mg at 3.05–3.28 Å
Mg ×1 at 0.7164 0.5010 0.3496; neighbours 4 Si at 2.66–2.88 Å, 8 Mg at 2.97–3.36 Å
Mg ×1 at 0.4840 0.3552 0.8567; neighbours 5 Si at 2.81–3.15 Å, 8 Mg at 2.99–3.48 Å
Mg ×1 at 0.4327 0.0155 0.3457; neighbours 4 Si at 2.67–2.88 Å, 8 Mg at 3.00–3.35 Å
Mg ×1 at 0.0199 0.1284 0.8491; neighbours 4 Si at 2.76–3.06 Å, 8 Mg at 2.96–3.51 Å
Mg ×1 at 0.1921 0.7328 0.3502; neighbours 4 Si at 2.66–2.89 Å, 8 Mg at 3.00–3.38 Å
Mg ×1 at 0.7939 0.4598 0.6677; neighbours 4 Si at 2.77–2.89 Å, 7 Mg at 2.93–3.48 Å
Si ×1 at 0.7867 0.0810 0.0218; neighbours 1 Si at 2.53 Å, 8 Mg at 2.73–2.90 Å
Si ×1 at 0.7803 0.0848 0.3446; neighbours 9 Mg at 2.75–2.94 Å
Si ×1 at 0.4420 0.7513 0.5304; neighbours 8 Mg at 2.72–2.89 Å
Si ×1 at 0.7717 0.8856 0.8524; neighbours 3 Si at 2.45–2.53 Å, 4 Mg at 2.76–3.06 Å
Si ×1 at 0.4507 0.7495 0.1799; neighbours 9 Mg at 2.72–2.88 Å
Si ×1 at 0.7626 0.0876 0.6851; neighbours 1 Si at 2.45 Å, 8 Mg at 2.69–2.86 Å
Si ×1 at 0.1238 0.4171 0.0299; neighbours 1 Si at 2.43 Å, 7 Mg at 2.67–3.15 Å
Si ×1 at 0.0455 0.4997 0.8341; neighbours 2 Si at 2.43–2.50 Å, 6 Mg at 2.72–3.13 Å
Si ×1 at 0.0990 0.4312 0.5142; neighbours 1 Si at 2.44 Å, 6 Mg at 2.70–2.88 Å
Si ×1 at 0.1166 0.4135 0.3110; neighbours 1 Si at 2.44 Å, 6 Mg at 2.66–2.81 Å
Volume 271.2 Å³ per formula unit, formation energy -73 kJ/mol

---

MnHg3
Space group Pm-3m (No. 221), 4 atoms in the conventional cell
Cell: a = 4.301 Å
Mn ×1 at 0.0000 0.0000 0.0000; neighbours 12 Hg at 3.04 Å
Hg ×3 at 0.5000 0.0000 0.5000; neighbours 8 Hg at 3.04 Å, 4 Mn at 3.04 Å
Volume 79.6 Å³ per formula unit, formation energy 8 kJ/mol
Same arrangement of atoms: Re3Ir, TlBi3, Tb3Y, Dy3Y

---

Relaxed crystal structures (±1.5 kcal/mol per atom)

### RbTaGe3O9
Space group P-6c2 (No. 188), 28 atoms in the conventional cell
Cell: a = 7.020 Å, c = 10.154 Å
Rb ×2 at 0.6667 0.3333 0.5000; neighbours 12 O at 2.97–3.56 Å
Ta ×2 at 0.3333 0.6667 0.5000; neighbours 6 O at 1.97 Å
Ge ×6 at 0.0748 0.2895 0.7500; neighbours 4 O at 1.72–1.75 Å
O ×6 at 0.2632 0.1955 0.7500; neighbours 2 Ge at 1.75 Å, 2 Rb at 3.56 Å
O ×12 at 0.1000 0.4396 0.6103; neighbours 1 Ge at 1.72 Å, 1 Ta at 1.97 Å, 1 Rb at 2.97 Å
Volume 216.7 Å³ per formula unit, formation energy -751 kcal/mol

### Sr3Tl5
Space group Cmcm (No. 63), 32 atoms in the conventional cell
Cell: a = 10.518 Å, b = 8.470 Å, c = 10.971 Å
Sr ×4 at 0.5000 0.6204 0.2500; neighbours 9 Tl at 3.25–3.59 Å, 8 Sr at 4.26–4.75 Å
Sr ×8 at 0.7939 0.5000 0.5000; neighbours 10 Tl at 3.44–3.63 Å, 7 Sr at 4.26–4.75 Å
Tl ×4 at 0.5000 0.9956 0.7500; neighbours 4 Tl at 3.17–3.41 Å, 5 Sr at 3.25–3.50 Å
Tl ×8 at 0.7040 0.7200 0.7500; neighbours 3 Tl at 3.10–3.17 Å, 6 Sr at 3.39–3.63 Å
Tl ×8 at 0.5000 0.6908 0.5468; neighbours 4 Tl at 3.10–3.41 Å, 6 Sr at 3.31–3.53 Å
Volume 244.3 Å³ per formula unit, formation energy -89 kcal/mol

### Ba5Nb3O3F20
Space group P6_3/m (No. 176), 62 atoms in the conventional cell
Cell: a = 11.794 Å, c = 7.813 Å
Ba ×6 at 0.4461 0.3578 0.2500; neighbours 9 F at 2.67–2.94 Å, 2 O at 2.75–2.81 Å
Ba ×2 at 0.3333 0.6667 0.2500; neighbours 11 F at 2.69–2.96 Å
Ba ×2 at 0.0000 0.0000 0.0000; neighbours 12 F at 2.58–3.00 Å
Nb ×6 at 0.6709 0.7178 0.2500; neighbours 1 O at 1.74 Å, 6 F at 1.99–2.08 Å
O ×6 at 0.8888 0.3049 0.2500; neighbours 1 Nb at 1.74 Å, 2 Ba at 2.75–2.81 Å
F ×6 at 0.1588 0.7506 0.2500; neighbours 1 Nb at 2.08 Å, 2 Ba at 2.67–2.69 Å
F ×12 at 0.5066 0.6098 0.0971; neighbours 1 Nb at 2.08 Å, 3 Ba at 2.72–2.94 Å
F ×4 at 0.3333 0.6667 0.8707; neighbours 4 Ba at 2.91–2.96 Å
F ×12 at 0.7218 0.7794 0.4901; neighbours 1 Nb at 1.99 Å, 2 Ba at 2.73–3.00 Å
F ×6 at 0.8626 0.8515 0.2500; neighbours 1 Nb at 2.01 Å, 2 Ba at 2.58 Å
Volume 470.6 Å³ per formula unit, formation energy -2579 kcal/mol

### V4NiSb4
Space group P-6m2 (No. 187), 9 atoms in the conventional cell
Cell: a = 4.210 Å, c = 10.995 Å
V ×2 at 0.3333 0.6667 0.3719; neighbours 2 V at 2.70–2.82 Å, 6 Sb at 2.79–2.81 Å, 3 Ni at 2.81 Å
V ×2 at 0.3333 0.6667 0.8737; neighbours 2 V at 2.70–2.78 Å, 6 Sb at 2.78–2.80 Å
Ni ×1 at 0.0000 0.0000 0.5000; neighbours 5 Sb at 2.43–2.77 Å, 6 V at 2.81 Å
Sb ×2 at 0.0000 0.0000 0.2482; neighbours 1 Ni at 2.77 Å, 6 V at 2.78 Å
Sb ×1 at 0.6667 0.3333 0.5000; neighbours 3 Ni at 2.43 Å, 6 V at 2.81 Å
Sb ×1 at 0.6667 0.3333 0.0000; neighbours 6 V at 2.80 Å
Volume 168.8 Å³ per formula unit, formation energy -29 kcal/mol

### Mg2LaAc
Space group Fm-3m (No. 225), 16 atoms in the conventional cell
Cell: a = 8.034 Å
Ac ×4 at 0.5000 0.0000 0.0000; neighbours 8 Mg at 3.48 Å, 6 La at 4.02 Å
La ×4 at 0.0000 0.0000 0.0000; neighbours 8 Mg at 3.48 Å, 6 Ac at 4.02 Å
Mg ×8 at 0.2500 0.2500 0.2500; neighbours 4 La at 3.48 Å, 4 Ac at 3.48 Å
Volume 129.7 Å³ per formula unit, formation energy -11 kcal/mol

### DyZrRu2
Space group Fm-3m (No. 225), 16 atoms in the conventional cell
Cell: a = 6.599 Å
Dy ×4 at 0.0000 0.5000 0.0000; neighbours 8 Ru at 2.86 Å, 6 Zr at 3.30 Å, 12 Dy at 4.67 Å
Zr ×4 at 0.5000 0.5000 0.0000; neighbours 8 Ru at 2.86 Å, 6 Dy at 3.30 Å
Ru ×8 at 0.7500 0.2500 0.7500; neighbours 4 Dy at 2.86 Å, 4 Zr at 2.86 Å, 6 Ru at 3.30 Å
Volume 71.8 Å³ per formula unit, formation energy -46 kcal/mol

### Ag2Cr3TaS8
Space group P2/m (No. 10), 14 atoms in the conventional cell
Cell: a = 5.962 Å, b = 6.892 Å, c = 6.410 Å, β = 90.13 °
Ta ×1 at 0.0000 0.0000 0.5000; neighbours 6 S at 2.44 Å
Cr ×1 at 0.0000 0.5000 0.5000; neighbours 6 S at 2.37–2.41 Å
Cr ×2 at 0.5000 0.2487 0.5000; neighbours 6 S at 2.39–2.43 Å
Ag ×2 at 0.5000 0.2714 0.0000; neighbours 6 S at 2.67–2.77 Å
S ×4 at 0.8342 0.2532 0.2836; neighbours 2 Cr at 2.41–2.43 Å, 1 Ta at 2.44 Å, 1 Ag at 2.70 Å
S ×2 at 0.3315 0.5000 0.2963; neighbours 3 Cr at 2.37–2.39 Å, 2 Ag at 2.67 Å
S ×2 at 0.3343 0.0000 0.2796; neighbours 2 Cr at 2.43 Å, 1 Ta at 2.45 Å, 2 Ag at 2.77 Å
Volume 263.4 Å³ per formula unit, formation energy -253 kcal/mol

### ErV2Ga4
Space group I4/mmm (No. 139), 14 atoms in the conventional cell
Cell: a = 6.578 Å, c = 5.213 Å
Er ×2 at 0.0000 0.0000 0.0000; neighbours 12 Ga at 2.82–3.19 Å, 8 V at 3.54 Å
V ×4 at 0.5000 0.0000 0.2500; neighbours 2 V at 2.61 Å, 8 Ga at 2.71 Å, 4 Er at 3.54 Å
Ga ×8 at 0.6970 0.3030 0.0000; neighbours 4 Ga at 2.59–2.79 Å, 4 V at 2.71 Å, 3 Er at 2.82–3.19 Å
Volume 112.8 Å³ per formula unit, formation energy -80 kcal/mol